Relaxed crystal structure (calculated, ±3 kJ/mol per atom)

Li3Fe4B4O12
Space group P1 (No. 1), 46 atoms in the conventional cell
Cell: a = 5.150 Å, b = 8.899 Å, c = 10.061 Å, α = 89.66 °, β = 88.81 °, γ = 89.73 °
Li ×1 at 0.6653 0.9901 0.8304
Li ×1 at 0.3398 0.9947 0.0889
Li ×1 at 0.8362 0.5104 0.1396
Li ×1 at 0.1699 0.4896 0.8511
Li ×1 at 0.6574 0.0055 0.3393
Li ×1 at 0.3414 0.0066 0.5831
Fe ×1 at 0.8394 0.8398 0.1135
Fe ×1 at 0.1501 0.8231 0.3661
Fe ×1 at 0.6747 0.6537 0.8693
Fe ×1 at 0.3448 0.6662 0.6256
Fe ×1 at 0.6571 0.3360 0.3635
Fe ×1 at 0.8512 0.1762 0.6187
Fe ×1 at 0.3292 0.3420 0.1186
Fe ×1 at 0.1579 0.1594 0.8701
B ×1 at 0.8330 0.8358 0.6274
B ×1 at 0.6537 0.6691 0.3691
B ×1 at 0.1710 0.8335 0.8713
B ×1 at 0.3362 0.6700 0.1144
B ×1 at 0.6682 0.3274 0.8742
B ×1 at 0.3487 0.3325 0.6208
B ×1 at 0.8349 0.1673 0.1267
B ×1 at 0.1711 0.1617 0.3677
O ×1 at 0.6977 0.9686 0.6301
O ×1 at 0.9080 0.8395 0.9006
O ×1 at 0.3214 0.9590 0.8871
O ×1 at 0.7781 0.8015 0.3336
O ×1 at 0.7063 0.7039 0.6607
O ×1 at 0.2227 0.8046 0.1561
O ×1 at 0.0965 0.8325 0.5952
O ×1 at 0.5971 0.6683 0.0784
O ×1 at 0.7613 0.5350 0.3349
O ×1 at 0.4146 0.6784 0.4331
O ×1 at 0.2851 0.6997 0.8298
O ×1 at 0.8159 0.4529 0.8819
O ×1 at 0.1899 0.5442 0.1069
O ×1 at 0.7220 0.3043 0.1599
O ×1 at 0.5859 0.3226 0.5552
O ×1 at 0.2428 0.4665 0.6562
O ×1 at 0.4077 0.3289 0.9100
O ×1 at 0.9043 0.1680 0.3940
O ×1 at 0.7806 0.1934 0.8310
O ×1 at 0.2999 0.2895 0.3256
O ×1 at 0.2234 0.1990 0.6545
O ×1 at 0.6866 0.0397 0.1386
O ×1 at 0.0910 0.1599 0.0858
O ×1 at 0.3043 0.0308 0.3885
Volume 230.5 Å³ per formula unit, formation energy -4932 kJ/mol